Relaxed crystal structures (calculated, ±5 kJ/mol per atom)

Y3Ru
Space group Pnma (No. 62), 16 atoms in the conventional cell
Cell: a = 7.309 Å, b = 9.152 Å, c = 6.315 Å
Y ×4 at 0.5414 0.7500 0.1296; neighbours 3 Ru at 2.72–3.92 Å, 12 Y at 3.52–3.96 Å
Y ×8 at 0.6764 0.5638 0.6681; neighbours 3 Ru at 2.85–3.18 Å, 11 Y at 3.41–3.93 Å
Ru ×4 at 0.8843 0.7500 0.9633; neighbours 9 Y at 2.72–3.92 Å
Volume 105.6 Å³ per formula unit, formation energy -102 kJ/mol

---

MgVSiO5
Space group P1 (No. 1), 16 atoms in the conventional cell
Cell: a = 5.075 Å, b = 5.296 Å, c = 6.971 Å, α = 104.89 °, β = 101.66 °, γ = 108.21 °
Mg ×1 at 0.3538 0.2143 0.8129; neighbours 5 O at 2.00–2.12 Å
Mg ×1 at 0.6348 0.8335 0.3051; neighbours 6 O at 2.08–2.31 Å
V ×1 at 0.0188 0.4906 0.5234; neighbours 6 O at 1.66–2.10 Å
V ×1 at 0.9806 0.5078 0.0286; neighbours 6 O at 1.66–2.15 Å
Si ×1 at 0.6961 0.8176 0.7421; neighbours 4 O at 1.62–1.64 Å
Si ×1 at 0.3071 0.1745 0.2547; neighbours 4 O at 1.62–1.65 Å
O ×1 at 0.6823 0.6003 0.8715; neighbours 1 Si at 1.63 Å, 1 V at 1.95 Å, 1 Mg at 2.07 Å
O ×1 at 0.0291 0.1458 0.3419; neighbours 1 Si at 1.63 Å, 1 V at 1.96 Å, 1 Mg at 2.08 Å
O ×1 at 0.9820 0.8605 0.6593; neighbours 1 Si at 1.64 Å, 1 V at 2.03 Å, 1 Mg at 2.04 Å
O ×1 at 0.3074 0.3764 0.1098; neighbours 1 Si at 1.65 Å, 1 V at 2.02 Å, 2 Mg at 2.12–2.31 Å
O ×1 at 0.6046 0.2629 0.4402; neighbours 1 Si at 1.62 Å, 1 V at 1.94 Å, 1 Mg at 2.29 Å
O ×1 at 0.7017 0.1161 0.8841; neighbours 1 Si at 1.62 Å, 1 V at 1.96 Å, 1 Mg at 2.00 Å
O ×1 at 0.2904 0.8712 0.1091; neighbours 1 Si at 1.63 Å, 1 V at 1.92 Å, 1 Mg at 2.09 Å
O ×1 at 0.4221 0.7088 0.5304; neighbours 1 Si at 1.64 Å, 1 V at 1.99 Å, 1 Mg at 2.20 Å
O ×1 at 0.8949 0.5782 0.2493; neighbours 2 V at 1.66–2.10 Å, 1 Mg at 2.19 Å
O ×1 at 0.1045 0.4362 0.7478; neighbours 2 V at 1.66–2.15 Å, 1 Mg at 2.04 Å
Volume 81.8 Å³ per formula unit, formation energy -2241 kJ/mol

---

Co3P2O8
Space group P2_1/c (No. 14), 156 atoms in the conventional cell
Cell: a = 8.686 Å, b = 9.787 Å, c = 20.887 Å, β = 105.40 °
Co ×4 at 0.3674 0.5929 0.9395; neighbours 6 O at 1.98–2.35 Å
Co ×4 at 0.3018 0.1069 0.8938; neighbours 5 O at 2.00–2.17 Å
Co ×4 at 0.0094 0.2798 0.5454; neighbours 5 O at 1.96–2.10 Å
Co ×4 at 0.9742 0.8827 0.5837; neighbours 5 O at 2.00–2.11 Å
Co ×4 at 0.0759 0.9211 0.7850; neighbours 5 O at 2.00–2.16 Å
Co ×4 at 0.7053 0.3862 0.2432; neighbours 6 O at 2.01–2.43 Å
Co ×4 at 0.6913 0.7965 0.2965; neighbours 6 O at 2.05–2.29 Å
Co ×4 at 0.6225 0.2243 0.3585; neighbours 5 O at 2.05–2.12 Å
Co ×4 at 0.6442 0.6229 0.4245; neighbours 5 O at 1.97–2.22 Å
P ×4 at 0.2773 0.3705 0.8277; neighbours 4 O at 1.53–1.55 Å
P ×4 at 0.3674 0.8524 0.9974; neighbours 4 O at 1.52–1.56 Å
P ×4 at 0.0736 0.5730 0.6045; neighbours 4 O at 1.52–1.54 Å
P ×4 at 0.9813 0.1437 0.6711; neighbours 4 O at 1.53–1.55 Å
P ×4 at 0.7405 0.9485 0.4393; neighbours 4 O at 1.52–1.55 Å
P ×4 at 0.5658 0.0674 0.2177; neighbours 4 O at 1.53 Å
O ×4 at 0.3250 0.9667 0.8272; neighbours 1 P at 1.54 Å, 2 Co at 2.00–2.16 Å
O ×4 at 0.3289 0.0040 0.9829; neighbours 1 P at 1.53 Å, 2 Co at 2.07–2.22 Å
O ×4 at 0.1609 0.4299 0.7654; neighbours 1 P at 1.53 Å, 2 Co at 2.05–2.18 Å
O ×4 at 0.0717 0.2586 0.6467; neighbours 1 P at 1.53 Å, 2 Co at 2.05–2.15 Å
O ×4 at 0.1121 0.0612 0.7191; neighbours 1 P at 1.53 Å, 2 Co at 2.02–2.29 Å
O ×4 at 0.1952 0.2967 0.8754; neighbours 1 P at 1.55 Å, 2 Co at 2.07 Å
O ×4 at 0.0079 0.6871 0.5554; neighbours 1 P at 1.52 Å, 2 Co at 2.05–2.10 Å
O ×4 at 0.1348 0.7146 0.7946; neighbours 1 P at 1.55 Å, 2 Co at 2.03–2.08 Å
O ×4 at 0.2234 0.7586 0.9809; neighbours 1 P at 1.52 Å, 2 Co at 1.96–2.35 Å
O ×4 at 0.8682 0.5453 0.4320; neighbours 1 P at 1.54 Å, 2 Co at 2.00–2.06 Å
O ×4 at 0.8985 0.8926 0.4845; neighbours 1 P at 1.55 Å, 2 Co at 2.00–2.03 Å
O ×4 at 0.7825 0.3694 0.3424; neighbours 1 P at 1.54 Å, 2 Co at 2.01–2.08 Å
O ×4 at 0.1116 0.5590 0.8884; neighbours 1 P at 1.53 Å, 2 Co at 2.03–2.22 Å
O ×4 at 0.9399 0.5276 0.6355; neighbours 1 P at 1.54 Å, 2 Co at 2.00–2.17 Å
O ×4 at 0.7813 0.0756 0.4024; neighbours 1 P at 1.55 Å, 2 Co at 2.05–2.11 Å
O ×4 at 0.6123 0.5123 0.1399; neighbours 1 P at 1.53 Å, 2 Co at 2.00–2.43 Å
O ×4 at 0.5290 0.2097 0.0456; neighbours 1 P at 1.55 Å, 2 Co at 1.97–2.12 Å
O ×4 at 0.6219 0.7407 0.1941; neighbours 1 P at 1.54 Å, 2 Co at 2.12 Å
O ×4 at 0.6460 0.1811 0.2649; neighbours 1 P at 1.53 Å, 2 Co at 2.06–2.15 Å
O ×4 at 0.6718 0.8329 0.3913; neighbours 1 P at 1.52 Å, 2 Co at 2.06–2.20 Å
O ×4 at 0.4560 0.8389 0.0724; neighbours 1 P at 1.56 Å, 2 Co at 2.08–2.10 Å
O ×4 at 0.5947 0.6205 0.3259; neighbours 1 P at 1.54 Å, 2 Co at 1.99–2.08 Å
O ×4 at 0.5266 0.9445 0.2567; neighbours 1 P at 1.54 Å, 2 Co at 2.05–2.09 Å
O ×4 at 0.3762 0.4823 0.0200; neighbours 1 P at 1.52 Å, 2 Co at 1.98–2.28 Å
Volume 142.6 Å³ per formula unit, formation energy -2556 kJ/mol

---

Na2O
Space group P-62m (No. 189), 9 atoms in the conventional cell
Cell: a = 6.073 Å, c = 3.577 Å
Na ×3 at 0.5845 0.5845 0.0000; neighbours 5 O at 2.52–2.56 Å
Na ×3 at 0.0000 0.7400 0.5000; neighbours 4 O at 2.28–2.39 Å
O ×2 at 0.3333 0.6667 0.5000; neighbours 9 Na at 2.28–2.56 Å
O ×1 at 0.0000 0.0000 0.0000; neighbours 9 Na at 2.39–2.52 Å
Volume 38.1 Å³ per formula unit, formation energy -392 kJ/mol
Same arrangement of atoms: BaI2, US2, BaCl2

---

BaZn2
Space group C2/c (No. 15), 12 atoms in the conventional cell
Cell: a = 9.477 Å, b = 7.709 Å, c = 4.999 Å, β = 121.46 °
Ba ×4 at 0.0000 0.3090 0.7500; neighbours 12 Zn at 3.32–3.74 Å, 6 Ba at 3.86–5.00 Å
Zn ×8 at 0.3272 0.4104 0.5777; neighbours 4 Zn at 2.77–2.86 Å, 6 Ba at 3.32–3.74 Å
Volume 77.9 Å³ per formula unit, formation energy -56 kJ/mol

---

FeH7C4O8
Space group P-1 (No. 2), 40 atoms in the conventional cell
Cell: a = 7.448 Å, b = 7.520 Å, c = 8.188 Å, α = 106.91 °, β = 95.00 °, γ = 113.34 °
Fe ×2 at 0.6906 0.6971 0.6060; neighbours 6 O at 1.99–2.02 Å
H ×2 at 0.5883 0.3488 0.6450; neighbours 1 O at 0.98 Å
H ×2 at 0.7720 0.0488 0.5504; neighbours 1 O at 0.98 Å
H ×2 at 0.8565 0.1074 0.7554; neighbours 1 O at 0.99 Å
H ×2 at 0.9694 0.7452 0.8680; neighbours 1 O at 0.98 Å
H ×2 at 0.0803 0.8074 0.7161; neighbours 1 O at 0.99 Å
H ×2 at 0.3940 0.0140 0.7173; neighbours 1 O at 0.98 Å
H ×2 at 0.3353 0.7887 0.5883; neighbours 1 O at 0.98 Å
C ×2 at 0.7538 0.5711 0.2472; neighbours 1 O at 1.26 Å, 2 C at 1.45 Å
C ×2 at 0.5743 0.3840 0.1452; neighbours 1 O at 1.26 Å, 2 C at 1.45–1.47 Å
C ×2 at 0.6469 0.3851 0.9843; neighbours 1 O at 1.24 Å, 2 C at 1.47–1.48 Å
C ×2 at 0.8282 0.5792 0.0892; neighbours 1 O at 1.24 Å, 2 C at 1.46–1.48 Å
O ×2 at 0.8238 0.6920 0.4048; neighbours 1 C at 1.26 Å, 1 Fe at 1.99 Å
O ×2 at 0.4123 0.2690 0.1730; neighbours 1 C at 1.26 Å, 1 Fe at 2.01 Å
O ×2 at 0.5785 0.2753 0.8274; neighbours 1 C at 1.24 Å
O ×2 at 0.9779 0.7052 0.0600; neighbours 1 C at 1.24 Å
O ×2 at 0.5793 0.3902 0.5427; neighbours 1 H at 0.98 Å, 2 Fe at 2.00 Å
O ×2 at 0.7596 0.9974 0.6479; neighbours 2 H at 0.98 Å, 1 Fe at 2.02 Å
O ×2 at 0.9533 0.7659 0.7555; neighbours 2 H at 0.98 Å, 1 Fe at 2.00 Å
O ×2 at 0.2815 0.8871 0.6359; neighbours 2 H at 0.98 Å
Volume 196.0 Å³ per formula unit, formation energy -1887 kJ/mol

---

Relaxed crystal structures (±1.2 kcal/mol per atom)

### Li9Co5Mn2O16
Space group P-1 (No. 2), 32 atoms in the conventional cell
Cell: a = 4.947 Å, b = 5.606 Å, c = 9.767 Å, α = 73.48 °, β = 79.46 °, γ = 89.82 °
Li ×2 at 0.7439 0.3879 0.7396; neighbours 6 O at 1.96–2.20 Å
Li ×2 at 0.9944 0.7358 0.5051; neighbours 6 O at 2.05–2.18 Å
Li ×2 at 0.7439 0.8703 0.7461; neighbours 6 O at 1.94–2.14 Å
Li ×1 at 0.5000 0.0000 0.0000; neighbours 6 O at 2.07 Å
Li ×1 at 0.5000 0.5000 0.0000; neighbours 6 O at 2.07–2.09 Å
Li ×1 at 0.5000 0.5000 0.5000; neighbours 6 O at 2.00–2.04 Å
Mn ×2 at 0.2519 0.1303 0.7454; neighbours 6 O at 1.84–1.96 Å
Co ×2 at 1.0000 0.2508 0.9995; neighbours 6 O at 1.90–1.92 Å
Co ×2 at 0.2504 0.6248 0.7486; neighbours 6 O at 1.89–1.94 Å
Co ×1 at 0.5000 0.0000 0.5000; neighbours 6 O at 1.91 Å
O ×2 at 0.8985 0.0571 0.8811; neighbours 2 Co at 1.91 Å, 1 Mn at 1.96 Å, 3 Li at 2.07–2.20 Å
O ×2 at 0.1295 0.4263 0.6387; neighbours 1 Mn at 1.86 Å, 1 Co at 1.91 Å, 4 Li at 1.96–2.05 Å
O ×2 at 0.8995 0.5598 0.8825; neighbours 3 Co at 1.90–1.94 Å, 3 Li at 2.07–2.15 Å
O ×2 at 0.1489 0.9357 0.6301; neighbours 1 Mn at 1.91 Å, 2 Co at 1.92 Å, 3 Li at 2.09–2.14 Å
O ×2 at 0.6496 0.6857 0.1313; neighbours 1 Mn at 1.92 Å, 2 Co at 1.92 Å, 3 Li at 2.09 Å
O ×2 at 0.6536 0.1847 0.1287; neighbours 2 Co at 1.90–1.93 Å, 1 Mn at 1.95 Å, 3 Li at 2.08 Å
O ×2 at 0.4004 0.3021 0.3742; neighbours 2 Co at 1.89–1.91 Å, 4 Li at 1.94–2.07 Å
O ×2 at 0.4033 0.8262 0.3705; neighbours 1 Mn at 1.84 Å, 1 Co at 1.92 Å, 4 Li at 1.98–2.18 Å
Volume 254.9 Å³ per formula unit, formation energy -1409 kcal/mol

### Fe3W4N8
Space group C2/m (No. 12), 30 atoms in the conventional cell
Cell: a = 21.927 Å, b = 2.878 Å, c = 4.963 Å, β = 102.11 °
Fe ×2 at 0.0000 0.5000 0.5000; neighbours 6 N at 2.06–2.18 Å, 2 W at 2.68 Å
Fe ×4 at 0.7515 0.0000 0.7532; neighbours 6 N at 2.14–2.22 Å, 2 W at 2.71–2.76 Å
W ×4 at 0.6250 0.0000 0.6324; neighbours 6 N at 2.06–2.10 Å, 2 Fe at 2.68–2.71 Å, 6 W at 2.86–2.88 Å
W ×4 at 0.6200 0.5000 0.1303; neighbours 6 N at 2.05–2.15 Å, 1 Fe at 2.76 Å, 6 W at 2.86–2.88 Å
N ×4 at 0.6844 0.5000 0.8577; neighbours 3 W at 2.10–2.15 Å, 3 Fe at 2.14–2.20 Å
N ×4 at 0.6837 0.0000 0.3515; neighbours 3 W at 2.08–2.14 Å, 3 Fe at 2.16–2.22 Å
N ×4 at 0.9351 0.5000 0.7470; neighbours 3 W at 2.05 Å, 1 Fe at 2.06 Å
N ×4 at 0.9356 0.0000 0.2650; neighbours 3 W at 2.08 Å, 2 Fe at 2.18 Å
Volume 153.1 Å³ per formula unit, formation energy -79 kcal/mol